Crystal structures (computed, machine-learned potential, ±3 kJ/mol per atom)

Mn2FeTaO6
Space group R3 (No. 146), 30 atoms in the conventional cell
Cell: a = 5.246 Å, c = 13.851 Å
Ta ×3 at 0.0000 0.0000 0.2193
Mn ×3 at 0.3333 0.6667 0.1666
Mn ×3 at 0.0000 0.0000 0.0033
Fe ×3 at 0.6667 0.3333 0.0553
O ×9 at 0.2905 0.9476 0.2873
O ×9 at 0.3151 0.2777 0.1216
Volume 110.0 Å³ per formula unit, formation energy -2281 kJ/mol
Same arrangement of atoms: Mg2CoWO6, Mn2FeWO6, Mg2TiWO6, CaBi2SnO6

SrMg14CO16
Space group P1 (No. 1), 32 atoms in the conventional cell
Cell: a = 4.064 Å, b = 8.278 Å, c = 10.111 Å, α = 90.51 °, β = 90.55 °, γ = 90.59 °
Sr ×1 at 0.0052 0.9986 0.0328
Mg ×1 at 0.9994 0.0027 0.5138
Mg ×1 at 0.9968 0.5154 0.4964
Mg ×1 at 0.4792 0.6882 0.0238
Mg ×1 at 0.5377 0.2722 0.9163
Mg ×1 at 0.4970 0.7617 0.5254
Mg ×1 at 0.5018 0.2558 0.4983
Mg ×1 at 0.4958 0.0059 0.3005
Mg ×1 at 0.4913 0.4970 0.2799
Mg ×1 at 0.5028 0.0008 0.7439
Mg ×1 at 0.5012 0.5141 0.6962
Mg ×1 at 0.9916 0.7503 0.2820
Mg ×1 at 0.9961 0.2620 0.2859
Mg ×1 at 0.9978 0.7456 0.7712
Mg ×1 at 0.0104 0.2628 0.7052
C ×1 at 0.1158 0.3524 0.0616
O ×1 at 0.9947 0.0040 0.2785
O ×1 at 0.9900 0.5098 0.2959
O ×1 at 0.0028 0.0093 0.7195
O ×1 at 0.0016 0.5108 0.7025
O ×1 at 0.4900 0.7577 0.2218
O ×1 at 0.4984 0.2499 0.2969
O ×1 at 0.4986 0.7526 0.7291
O ×1 at 0.5105 0.2709 0.7223
O ×1 at 0.5055 0.0461 0.9402
O ×1 at 0.3901 0.4396 0.0581
O ×1 at 0.4991 0.0029 0.5020
O ×1 at 0.4967 0.5140 0.4967
O ×1 at 0.9798 0.7216 0.9734
O ×1 at 0.0236 0.3084 0.9417
O ×1 at 0.9964 0.7622 0.4842
O ×1 at 0.0020 0.2548 0.5038
Volume 340.1 Å³ per formula unit, formation energy -8549 kJ/mol

Ce3WCl3O6
Space group P6_3/m (No. 176), 26 atoms in the conventional cell
Cell: a = 9.283 Å, c = 5.356 Å
Ce ×6 at 0.5958 0.6872 0.2500
W ×2 at 0.6667 0.3333 0.2500
Cl ×6 at 0.8086 0.0489 0.2500
O ×12 at 0.8383 0.3624 0.4805
Volume 199.8 Å³ per formula unit, formation energy -4010 kJ/mol
Same arrangement of atoms: Pr3TaCl3O6, Eu3WCl3O6

Na3LaTi3P6O24
Space group P1 (No. 1), 111 atoms in the conventional cell
Cell: a = 8.586 Å, b = 8.663 Å, c = 21.976 Å, α = 89.89 °, β = 89.95 °, γ = 60.40 °
Na: neighbours 6 to 8 O at 2.23–3.04 Å
La: neighbours 6 to 8 O at 2.21–3.39 Å
Ti: neighbours 6 O at 1.86–2.10 Å
P: neighbours 4 O at 1.50–1.57 Å
O: neighbours 1 P at 1.50–1.57 Å, 0 to 1 La at 2.21–3.39 Å, 0 to 2 Na at 2.23–3.04 Å, 0 to 1 Ti at 1.86–2.10 Å
Volume 473.8 Å³ per formula unit, formation energy -10115 kJ/mol